## Crystal structures (computed, ±0.03 eV per atom)

### HfSiO4
Space group I4_1/amd (No. 141), 24 atoms in the conventional cell, origin choice 2
Cell: a = 6.566 Å, c = 5.951 Å
Hf ×4 at 0.0000 0.2500 0.8750; neighbours 8 O at 2.11–2.25 Å
Si ×4 at 0.5000 0.2500 0.1250; neighbours 4 O at 1.62 Å
O ×16 at 0.5000 0.5658 0.6942; neighbours 1 Si at 1.62 Å, 2 Hf at 2.11–2.25 Å
Volume 64.1 Å³ per formula unit, formation energy -21.44 eV per formula unit

### SmHfO14
Space group P1 (No. 1), 32 atoms in the conventional cell
Cell: a = 7.606 Å, b = 8.077 Å, c = 8.857 Å, α = 70.21 °, β = 75.50 °, γ = 66.20 °
Sm ×1 at 0.0483 0.8651 0.1036; neighbours 10 O at 2.01–3.16 Å
Sm ×1 at 0.4175 0.0067 0.2236; neighbours 8 O at 2.12–3.00 Å
Hf ×1 at 0.2947 0.6707 0.6397; neighbours 11 O at 2.02–3.01 Å
Hf ×1 at 0.7477 0.8290 0.4977; neighbours 9 O at 1.98–2.98 Å
O ×1 at 0.7418 0.9163 0.2600; neighbours 1 Hf at 1.99 Å, 2 Sm at 2.35 Å
O ×1 at 0.3567 0.3198 0.0839; neighbours 1 O at 1.34 Å, 1 Sm at 2.32 Å
O ×1 at 0.2256 0.3176 0.2166; neighbours 1 O at 1.34 Å, 1 Sm at 2.33 Å
O ×1 at 0.2785 0.9345 0.0883; neighbours 2 Sm at 2.01–2.12 Å
O ×1 at 0.0605 0.5499 0.7234; neighbours 1 O at 1.34 Å, 1 Hf at 2.22 Å
O ×1 at 0.4561 0.3941 0.6785; neighbours 1 O at 1.45 Å, 1 Hf at 2.02 Å
O ×1 at 0.2443 0.6206 0.4210; neighbours 1 O at 1.31 Å, 1 Hf at 2.26 Å, 1 Sm at 3.16 Å
O ×1 at 0.1840 0.6864 0.8980; neighbours 1 O at 1.35 Å, 1 Hf at 2.26 Å, 1 Sm at 2.47 Å
O ×1 at 0.7510 0.0552 0.8985; neighbours 1 O at 1.21 Å, 1 Sm at 2.85 Å
O ×1 at 0.1595 0.8644 0.8086; neighbours 1 O at 1.35 Å, 1 Hf at 2.29 Å, 1 Sm at 2.54 Å
O ×1 at 0.8038 0.3677 0.3751; neighbours 1 O at 1.21 Å
O ×1 at 0.5342 0.7142 0.4606; neighbours 1 O at 1.51 Å, 2 Hf at 2.16–2.30 Å, 1 Sm at 2.58 Å
O ×1 at 0.9945 0.9508 0.3722; neighbours 1 O at 1.32 Å, 1 Hf at 2.33 Å, 1 Sm at 2.59 Å
O ×1 at 0.6568 0.0593 0.5723; neighbours 1 O at 1.46 Å, 1 Hf at 1.98 Å
O ×1 at 0.4740 0.2075 0.5282; neighbours 2 O at 1.37–1.46 Å, 1 Hf at 2.98 Å
O ×1 at 0.0725 0.6626 0.3822; neighbours 1 O at 1.31 Å, 1 Hf at 2.44 Å, 1 Sm at 2.46 Å
O ×1 at 0.8985 0.2526 0.0383; neighbours 1 O at 1.21 Å, 1 Sm at 2.77 Å
O ×1 at 0.8428 0.6385 0.0526; neighbours 1 O at 1.20 Å, 1 Sm at 3.04 Å
O ×1 at 0.6946 0.6280 0.7302; neighbours 1 O at 1.31 Å, 1 Hf at 2.21 Å
O ×1 at 0.4447 0.8908 0.5170; neighbours 1 O at 1.51 Å, 2 Hf at 2.13–2.31 Å, 1 Sm at 2.48 Å
O ×1 at 0.1543 0.9196 0.4259; neighbours 1 O at 1.32 Å, 1 Hf at 2.34 Å, 1 Sm at 2.49 Å
O ×1 at 0.5283 0.6031 0.7866; neighbours 1 O at 1.31 Å, 1 Hf at 2.25 Å
O ×1 at 0.7950 0.1681 0.7810; neighbours 1 O at 1.21 Å
O ×1 at 0.7275 0.3296 0.0748; neighbours 1 O at 1.21 Å
O ×1 at 0.8906 0.3753 0.4679; neighbours 1 O at 1.21 Å
O ×1 at 0.9779 0.7356 0.6655; neighbours 1 O at 1.34 Å, 2 Hf at 2.22–2.31 Å
O ×1 at 0.6683 0.6997 0.0645; neighbours 1 O at 1.20 Å, 1 Sm at 3.00 Å
O ×1 at 0.3752 0.2666 0.6639; neighbours 2 O at 1.37–1.45 Å, 1 Hf at 3.01 Å
Volume 232.2 Å³ per formula unit, formation energy -15.22 eV per formula unit

### SrSmHfTiO6
Space group F-43m (No. 216), 40 atoms in the conventional cell
Cell: a = 7.987 Å
Sr ×4 at 0.7500 0.7500 0.7500; neighbours 12 O at 2.82 Å
Sm ×4 at 0.7500 0.7500 0.2500; neighbours 12 O at 2.82 Å
Hf ×4 at 0.5000 0.5000 0.5000; neighbours 6 O at 2.05 Å
Ti ×4 at 0.0000 0.5000 0.5000; neighbours 6 O at 1.94 Å
O ×24 at 0.2567 0.0000 0.5000; neighbours 1 Ti at 1.94 Å, 1 Hf at 2.05 Å, 2 Sr at 2.82 Å, 2 Sm at 2.82 Å
Volume 127.4 Å³ per formula unit, formation energy -35.53 eV per formula unit

### SrHfTiSnO6
Space group F-43m (No. 216), 40 atoms in the conventional cell
Cell: a = 7.993 Å
Sr ×4 at 0.5000 0.5000 0.5000; neighbours 12 O at 2.83 Å
Hf ×4 at 0.7500 0.2500 0.2500; neighbours 6 O at 2.05 Å
Ti ×4 at 0.7500 0.7500 0.2500; neighbours 6 O at 1.94 Å
Sn ×4 at 0.0000 0.0000 0.0000; neighbours 12 O at 2.83 Å
O ×24 at 0.5070 0.7500 0.2500; neighbours 1 Ti at 1.94 Å, 1 Hf at 2.05 Å, 2 Sn at 2.83 Å, 2 Sr at 2.83 Å
Volume 127.6 Å³ per formula unit, formation energy -30.42 eV per formula unit

### SrHfZrSnO6
Space group F-43m (No. 216), 40 atoms in the conventional cell
Cell: a = 8.235 Å
Sr ×4 at 0.7500 0.7500 0.2500; neighbours 12 O at 2.91 Å
Hf ×4 at 0.0000 0.5000 0.0000; neighbours 6 O at 2.05 Å
Zr ×4 at 0.0000 0.0000 0.0000; neighbours 6 O at 2.06 Å
Sn ×4 at 0.2500 0.7500 0.2500; neighbours 12 O at 2.91 Å
O ×24 at 0.7495 0.0000 0.0000; neighbours 1 Hf at 2.05 Å, 1 Zr at 2.06 Å, 2 Sn at 2.91 Å, 2 Sr at 2.91 Å
Volume 139.6 Å³ per formula unit, formation energy -31.17 eV per formula unit

### Sr2HfO4
Space group I4/mmm (No. 139), 14 atoms in the conventional cell
Cell: a = 4.079 Å, c = 12.712 Å
Sr ×4 at 0.0000 0.0000 0.6473; neighbours 9 O at 2.39–2.89 Å
Hf ×2 at 0.5000 0.5000 0.5000; neighbours 6 O at 2.04–2.09 Å
O ×4 at 0.0000 0.5000 0.0000; neighbours 2 Hf at 2.04 Å, 4 Sr at 2.77 Å
O ×4 at 0.0000 0.0000 0.8355; neighbours 1 Hf at 2.09 Å, 5 Sr at 2.39–2.89 Å
Volume 105.8 Å³ per formula unit, formation energy -24.60 eV per formula unit

### SrHfO3
Space group P4/mbm (No. 127), 10 atoms in the conventional cell
Cell: a = 5.730 Å, c = 4.144 Å
Sr ×2 at 0.5000 0.0000 0.0000; neighbours 12 O at 2.61–3.21 Å
Hf ×2 at 0.5000 0.5000 0.5000; neighbours 6 O at 2.07 Å
O ×4 at 0.1968 0.6968 0.5000; neighbours 2 Hf at 2.07 Å, 4 Sr at 2.61–3.21 Å
O ×2 at 0.5000 0.5000 0.0000; neighbours 2 Hf at 2.07 Å, 4 Sr at 2.86 Å
Volume 68.0 Å³ per formula unit, formation energy -18.60 eV per formula unit

### SrHfO3
Space group Pm-3m (No. 221), 5 atoms in the conventional cell
Cell: a = 4.108 Å
Sr ×1 at 0.5000 0.5000 0.5000; neighbours 12 O at 2.90 Å
Hf ×1 at 0.0000 0.0000 0.0000; neighbours 6 O at 2.05 Å
O ×3 at 0.0000 0.5000 0.0000; neighbours 2 Hf at 2.05 Å, 4 Sr at 2.90 Å
Volume 69.3 Å³ per formula unit, formation energy -18.45 eV per formula unit